# Mixtures of solids and their lowest-energy products at 0 K (computed)

DyBr3 + WBr4: no products of lower energy found
MgO + Hf: no products of lower energy found
B2O3 + Ga2O3 = 2 GaBO3   -0.30 ± 0.17 eV